# Relaxed crystal structure (computed, from a machine-learned potential, ±5 kJ/mol per atom)

TmZnSn2
Space group P4/nmm (No. 129), 8 atoms in the conventional cell, origin choice 2
Cell: a = 4.274 Å, c = 9.651 Å
Tm ×2 at 0.2500 0.2500 0.7506; neighbours 8 Sn at 3.08–3.22 Å, 4 Zn at 3.23 Å, 4 Tm at 4.27 Å
Zn ×2 at 0.2500 0.7500 0.5000; neighbours 4 Sn at 2.80 Å, 4 Zn at 3.02 Å, 4 Tm at 3.23 Å
Sn ×2 at 0.2500 0.7500 0.0000; neighbours 4 Sn at 3.02 Å, 4 Tm at 3.22 Å
Sn ×2 at 0.2500 0.2500 0.3123; neighbours 4 Zn at 2.80 Å, 4 Tm at 3.08 Å
Volume 88.1 Å³ per formula unit, formation energy -202 kJ/mol